Ternary oxides from Cs2O and oxides of the lanthanides (calculated, ±6 kJ/mol)

element	reaction	energy per formula unit of product (kJ/mol)
La	La2O3 + Cs2O → 2 CsLaO2	-37
Nd	Nd2O3 + Cs2O → 2 CsNdO2	-40
Sm	Sm2O3 + Cs2O → 2 CsSmO2	-40
Gd	Gd2O3 + Cs2O → 2 CsGdO2	-36
Dy	Dy2O3 + Cs2O → 2 CsDyO2	-37
Ho	Ho2O3 + Cs2O → 2 CsHoO2	-35
Er	Er2O3 + Cs2O → 2 CsErO2	-34
Tm	Tm2O3 + Cs2O → 2 CsTmO2	-35


Ternary oxides from B2O3 and oxides of the alkali metals (±20 kJ/mol)

| element | reaction | energy per formula unit of product (kJ/mol) |
| --- | --- | --- |
| K | K2O + 5 B2O3 -> 2 KB5O8 | -255 |
| Rb | Rb2O + 5 B2O3 -> 2 RbB5O8 | -275 |
| Cs | Cs2O + 5 B2O3 -> 2 CsB5O8 | -268 |


Ternary oxides from Cs2O and oxides of the 3d metals (±1.9 kcal/mol)

element  reaction              reaction energy per formula unit formed (kcal/mol)
Ni       NiO + Cs2O = Cs2NiO2  -18
Cu       CuO + Cs2O = Cs2CuO2  -6
Zn       ZnO + Cs2O = Cs2ZnO2  -13


Ternary bromides from CsBr and bromides of group 12 (±1.2 kcal/mol)

element	reaction	energy per formula unit of product (kcal/mol)
Zn	ZnBr2 + 2 CsBr → Cs2ZnBr4	-12
Cd	CdBr2 + 2 CsBr → Cs2CdBr4	-4
Hg	HgBr2 + 2 CsBr → Cs2HgBr4	-6


Ternary chlorides from CsCl and chlorides of the 3d metals

{"element": "Mn", "reaction": "MnCl2 + 2 CsCl = Cs2MnCl4", "energy per formula unit of product (kcal/mol)": "-12"}
{"element": "Co", "reaction": "CoCl2 + 2 CsCl = Cs2CoCl4", "energy per formula unit of product (kcal/mol)": "-12"}
{"element": "Cu", "reaction": "CuCl2 + 2 CsCl = Cs2CuCl4", "energy per formula unit of product (kcal/mol)": "-8"}
{"element": "Zn", "reaction": "ZnCl2 + 2 CsCl = Cs2ZnCl4", "energy per formula unit of product (kcal/mol)": "-16"}


Ternary chlorides from BeCl2 and chlorides of the alkali metals

Li: reaction 2 LiCl + BeCl2 → Li2BeCl4; reaction energy per formula unit formed -2 kcal/mol. Na: reaction 2 NaCl + BeCl2 → Na2BeCl4; reaction energy per formula unit formed -3 kcal/mol. K: reaction 2 KCl + BeCl2 → K2BeCl4; reaction energy per formula unit formed -11 kcal/mol. Cs: reaction 2 CsCl + BeCl2 → Cs2BeCl4; reaction energy per formula unit formed -20 kcal/mol.